## Relaxed crystal structures (calculated, from a machine-learned potential, ±0.07 eV/atom)

### RbLiMg6O7
Space group P4mm (No. 99), 15 atoms in the conventional cell
Cell: a = 4.497 Å, c = 8.054 Å
Rb ×1 at 0.5000 0.5000 0.5815; neighbours 9 O at 2.34–3.42 Å
Li ×1 at 0.5000 0.5000 0.0269; neighbours 5 O at 1.77–2.28 Å
Mg ×1 at 0.0000 0.0000 0.9950; neighbours 6 O at 1.97–2.25 Å
Mg ×1 at 0.0000 0.0000 0.4832; neighbours 6 O at 1.96–2.25 Å
Mg ×2 at 0.0000 0.5000 0.7464; neighbours 4 O at 1.87–2.25 Å
Mg ×2 at 0.0000 0.5000 0.2452; neighbours 6 O at 2.04–2.25 Å
O ×1 at 0.5000 0.5000 0.2461; neighbours 1 Li at 1.77 Å, 4 Mg at 2.25 Å, 1 Rb at 2.70 Å
O ×1 at 0.0000 0.0000 0.7389; neighbours 6 Mg at 2.06–2.25 Å, 4 Rb at 3.42 Å
O ×1 at 0.0000 0.0000 0.2394; neighbours 6 Mg at 1.96–2.25 Å
O ×2 at 0.0000 0.5000 0.9789; neighbours 4 Mg at 1.87–2.25 Å, 2 Li at 2.28 Å
O ×2 at 0.0000 0.5000 0.4990; neighbours 4 Mg at 1.99–2.25 Å, 2 Rb at 2.34 Å
Volume 162.9 Å³ per formula unit, formation energy -2.298 eV/atom

### ThUN2
Space group P4/mmm (No. 123), 4 atoms in the conventional cell
Cell: a = 3.553 Å, c = 5.028 Å
Th ×1 at 0.5000 0.5000 0.5000; neighbours 6 N at 2.51 Å
U ×1 at 0.0000 0.0000 0.0000; neighbours 6 N at 2.51 Å
N ×1 at 0.0000 0.0000 0.5000; neighbours 4 Th at 2.51 Å, 2 U at 2.51 Å
N ×1 at 0.5000 0.5000 0.0000; neighbours 4 U at 2.51 Å, 2 Th at 2.51 Å
Volume 63.5 Å³ per formula unit, formation energy -1.551 eV/atom

### La2CCl
Space group R-3m (No. 166), 12 atoms in the conventional cell
Cell: a = 3.845 Å, c = 21.721 Å
La ×6 at 0.6667 0.3333 0.1013; neighbours 3 C at 2.63 Å, 3 Cl at 3.13 Å
C ×3 at 0.3333 0.6667 0.1667; neighbours 6 La at 2.63 Å
Cl ×3 at 0.0000 0.0000 0.0000; neighbours 6 La at 3.13 Å
Volume 92.7 Å³ per formula unit, formation energy -1.223 eV/atom